## Crystal structure (computed, ±0.05 eV per atom)

### Nb3Co4B7
Space group Cmcm (No. 63), 56 atoms in the conventional cell
Cell: a = 3.195 Å, b = 18.298 Å, c = 8.854 Å
Nb ×4 at 0.0000 0.8021 0.2500; neighbours 8 B at 2.44–2.50 Å, 8 Co at 2.68–2.95 Å, 4 Nb at 3.19–3.44 Å
Nb ×8 at 0.0000 0.9192 0.5544; neighbours 9 B at 2.38–2.50 Å, 6 Co at 2.73–2.83 Å, 5 Nb at 3.11–3.46 Å
Co ×4 at 0.0000 0.9587 0.2500; neighbours 10 B at 2.17–2.24 Å, 5 Nb at 2.79–2.86 Å, 2 Co at 3.19 Å
Co ×4 at 0.0000 0.6558 0.2500; neighbours 5 B at 2.03–2.09 Å, 4 Co at 2.40–3.19 Å, 5 Nb at 2.68–2.73 Å
Co ×8 at 0.0000 0.6991 0.5055; neighbours 4 B at 2.06–2.09 Å, 5 Co at 2.40–3.19 Å, 5 Nb at 2.69–2.95 Å
B ×4 at 0.0000 0.5447 0.2500; neighbours 2 B at 1.77 Å, 3 Co at 2.03–2.24 Å, 4 Nb at 2.45 Å
B ×8 at 0.0000 0.6098 0.6475; neighbours 2 B at 1.80–1.81 Å, 3 Co at 2.06–2.22 Å, 4 Nb at 2.44 Å
B ×8 at 0.0000 0.7901 0.6455; neighbours 1 B at 1.85 Å, 5 Co at 2.08–2.09 Å, 3 Nb at 2.50 Å
B ×8 at 0.0000 0.5153 0.5929; neighbours 3 B at 1.74–1.80 Å, 2 Co at 2.17 Å, 4 Nb at 2.38–2.40 Å
Volume 129.4 Å³ per formula unit, formation energy -8.48 eV per formula unit